## Isostructural BaPr2RS5, R = Mn, Fe, Co and Zn, I4/mcm (No. 140) (computed, machine-learned potential, ±0.03 eV per atom)

| compound | a (Å) | c (Å) | R–S distance (Å) | formation energy (eV per formula unit) |
| --- | --- | --- | --- | --- |
| BaPr2MnS5 | 7.827 | 13.722 | 2.34 | -19.45 |
| BaPr2FeS5 | 7.796 | 13.559 | 2.28 | -18.29 |
| BaPr2CoS5 | 7.785 | 13.505 | 2.26 | -18.21 |
| BaPr2ZnS5 | 7.812 | 13.559 | 2.29 | -19.26 |


## Isostructural BaTTm2O5, T = Co, Ni, Cu and Zn, Pnma (No. 62) (±3 kJ/mol per atom)

BaCoTm2O5: a 12.152 Å; b 5.653 Å; c 6.983 Å; T–O distance 1.99 Å; formation energy -2734 kJ/mol. BaNiTm2O5: a 12.136 Å; b 5.631 Å; c 6.930 Å; T–O distance 1.98 Å; formation energy -2739 kJ/mol. BaCuTm2O5: a 12.042 Å; b 5.606 Å; c 7.037 Å; T–O distance 1.97 Å; formation energy -2678 kJ/mol. BaZnTm2O5: a 12.194 Å; b 5.651 Å; c 6.983 Å; T–O distance 1.97 Å; formation energy -2842 kJ/mol.


## Isostructural XCu3GaSe4, X = Zn, Cd and Hg, P-43m (No. 215)

ZnCu3GaSe4: a 5.677 Å; formation energy -286 kJ/mol. CdCu3GaSe4: a 5.808 Å; formation energy -268 kJ/mol. HgCu3GaSe4: a 5.829 Å; formation energy -186 kJ/mol.